Crystal structures (calculated, from a machine-learned potential, ±0.07 eV/atom)

### Ti
Space group P1 (No. 1), 100 atoms in the conventional cell
Cell: a = 11.911 Å, b = 12.021 Å, c = 12.415 Å, α = 97.36 °, β = 94.56 °, γ = 92.24 °
Ti: neighbours 13 to 16 Ti at 2.38–4.00 Å
Volume 17.6 Å³ per formula unit, formation energy 0.084 eV/atom

---

### Ti3Tl
Space group I4/mmm (No. 139), 8 atoms in the conventional cell
Cell: a = 4.056 Å, c = 8.839 Å
Ti ×4 at 0.5000 0.0000 0.7500; neighbours 8 Ti at 2.87–3.00 Å, 4 Tl at 3.00 Å
Ti ×2 at 0.0000 0.0000 0.5000; neighbours 4 Tl at 2.87 Å, 8 Ti at 3.00 Å
Tl ×2 at 0.0000 0.0000 0.0000; neighbours 12 Ti at 2.87–3.00 Å
Volume 72.7 Å³ per formula unit, formation energy -0.112 eV/atom

---

### TiTl3
Space group Pm-3m (No. 221), 4 atoms in the conventional cell
Cell: a = 4.471 Å
Ti ×1 at 0.5000 0.5000 0.5000; neighbours 12 Tl at 3.16 Å
Tl ×3 at 0.5000 0.0000 0.0000; neighbours 4 Ti at 3.16 Å, 8 Tl at 3.16 Å
Volume 89.4 Å³ per formula unit, formation energy 0.131 eV/atom

---

### TiWTl2
Space group Fm-3m (No. 225), 16 atoms in the conventional cell
Cell: a = 6.721 Å
Ti ×4 at 0.0000 0.0000 0.5000; neighbours 8 Tl at 2.91 Å, 6 W at 3.36 Å
Tl ×8 at 0.2500 0.2500 0.2500; neighbours 4 W at 2.91 Å, 4 Ti at 2.91 Å, 6 Tl at 3.36 Å
W ×4 at 0.0000 0.5000 0.5000; neighbours 8 Tl at 2.91 Å, 6 Ti at 3.36 Å
Volume 75.9 Å³ per formula unit, formation energy 0.638 eV/atom

---

### UTi
Space group Cmmm (No. 65), 4 atoms in the conventional cell
Cell: a = 3.015 Å, b = 4.980 Å, c = 5.117 Å
U ×2 at 0.0000 0.0000 0.0000; neighbours 6 U at 2.91–3.02 Å, 8 Ti at 2.97–3.57 Å
Ti ×2 at 0.5000 0.0000 0.5000; neighbours 6 Ti at 2.91–3.02 Å, 8 U at 2.97–3.57 Å
Volume 38.4 Å³ per formula unit, formation energy 0.122 eV/atom

---

### U10ZrTi4
Space group Cmmm (No. 65), 30 atoms in the conventional cell
Cell: a = 4.819 Å, b = 42.289 Å, c = 2.852 Å
Zr ×2 at 0.0000 0.5000 0.0000; neighbours 2 Zr at 2.85 Å, 12 U at 3.22–3.28 Å
U ×4 at 0.5000 0.0698 0.5000; neighbours 15 U at 2.77–4.82 Å, 4 Ti at 3.12 Å, 2 Zr at 3.28 Å
U ×4 at 0.0000 0.1681 0.5000; neighbours 17 U at 2.77–4.82 Å, 6 Ti at 3.12 Å
U ×4 at 0.5000 0.2664 0.5000; neighbours 17 U at 2.77–4.82 Å, 6 Ti at 3.12 Å
U ×4 at 0.0000 0.3648 0.5000; neighbours 17 U at 2.77–4.82 Å, 6 Ti at 3.12 Å
U ×4 at 0.5000 0.4625 0.5000; neighbours 15 U at 2.77–4.82 Å, 2 Ti at 3.09 Å, 4 Zr at 3.22 Å
Ti ×4 at 0.0000 0.1024 0.0000; neighbours 2 Ti at 2.85 Å, 12 U at 3.09–3.12 Å
Ti ×4 at 0.5000 0.2008 0.0000; neighbours 2 Ti at 2.85 Å, 12 U at 3.12 Å
Volume 290.6 Å³ per formula unit, formation energy -0.025 eV/atom

---

### TiV
Space group Amm2 (No. 38), 4 atoms in the conventional cell
Cell: a = 4.235 Å, b = 3.220 Å, c = 4.555 Å
Ti ×2 at 0.0000 0.0000 0.0370; neighbours 8 V at 2.68–3.36 Å, 6 Ti at 2.79–3.22 Å
V ×2 at 0.5000 0.0000 0.4629; neighbours 8 Ti at 2.68–3.36 Å, 6 V at 2.79–3.22 Å
Volume 31.1 Å³ per formula unit, formation energy 0.112 eV/atom

---

### TiVW
Space group F-43m (No. 216), 12 atoms in the conventional cell
Cell: a = 5.983 Å
Ti ×4 at 0.7500 0.2500 0.2500; neighbours 4 V at 2.59 Å, 4 W at 2.59 Å
V ×4 at 0.0000 0.0000 0.0000; neighbours 4 Ti at 2.59 Å, 6 W at 2.99 Å
W ×4 at 0.5000 0.5000 0.5000; neighbours 4 Ti at 2.59 Å, 6 V at 2.99 Å
Volume 53.5 Å³ per formula unit, formation energy 1.290 eV/atom


Crystal structure (±5 kJ/mol per atom)

TiW
Space group Cmmm (No. 65), 4 atoms in the conventional cell
Cell: a = 3.157 Å, b = 4.523 Å, c = 4.489 Å
Ti ×2 at 0.5000 0.0000 0.5000; neighbours 8 W at 2.74–3.19 Å, 6 Ti at 2.76–3.16 Å
W ×2 at 0.0000 0.0000 0.0000; neighbours 8 Ti at 2.74–3.19 Å, 6 W at 2.76–3.16 Å
Volume 32.0 Å³ per formula unit, formation energy 12 kJ/mol